## Relaxed crystal structures (computed, ±0.05 eV per atom)

EuCl3
Space group P6_3/m (No. 176), 8 atoms in the conventional cell
Cell: a = 7.327 Å, c = 4.123 Å
Eu ×2 at 0.6667 0.3333 0.7500; neighbours 9 Cl at 2.82–2.90 Å
Cl ×6 at 0.3019 0.9127 0.7500; neighbours 3 Eu at 2.82–2.90 Å
Volume 95.8 Å³ per formula unit, formation energy −9.62 eV per formula unit
Same arrangement of atoms: NpCl3, AcBr3, UCl3, GdCl3

RbGa2H5P2O11
Space group P2_1/c (No. 14), 84 atoms in the conventional cell
Cell: a = 9.628 Å, b = 9.536 Å, c = 12.080 Å, β = 128.70 °
Rb ×4 at 0.1178 0.6888 0.1032; neighbours 12 O at 2.82–3.61 Å
Ga ×4 at 0.7832 0.7273 0.6865; neighbours 6 O at 1.90–2.12 Å
Ga ×4 at 0.5206 0.4523 0.1294; neighbours 6 O at 1.91–2.12 Å
P ×4 at 0.1454 0.5266 0.8516; neighbours 4 O at 1.51–1.55 Å
P ×4 at 0.6587 0.6812 0.3690; neighbours 4 O at 1.52–1.55 Å
H ×4 at 0.6994 0.4121 0.4630; neighbours 1 O at 0.97 Å
H ×4 at 0.8494 0.3573 0.6157; neighbours 1 O at 0.98 Å
H ×4 at 0.5687 0.5266 0.6774; neighbours 1 O at 0.98 Å
H ×4 at 0.6519 0.4747 0.6021; neighbours 1 O at 0.98 Å
H ×4 at 0.4532 0.7023 0.0259; neighbours 1 O at 0.98 Å
O ×4 at 0.7218 0.3511 0.5369; neighbours 2 H at 0.97 Å, 2 Rb at 3.30–3.61 Å
O ×4 at 0.6419 0.5525 0.6500; neighbours 2 H at 0.98 Å, 1 Ga at 2.02 Å, 1 Rb at 3.30 Å
O ×4 at 0.5552 0.6426 0.0592; neighbours 1 H at 0.98 Å, 3 Ga at 2.11 Å
O ×4 at 0.2749 0.5059 0.0142; neighbours 1 P at 1.55 Å, 1 Ga at 1.92 Å, 2 Rb at 2.92–3.61 Å
O ×4 at 0.9317 0.8829 0.7208; neighbours 1 P at 1.54 Å, 1 Ga at 1.92 Å, 1 Rb at 2.98 Å
O ×4 at 0.7580 0.4088 0.1999; neighbours 1 P at 1.53 Å, 1 Ga at 1.92 Å, 1 Rb at 2.82 Å
O ×4 at 0.9960 0.6180 0.8192; neighbours 1 P at 1.51 Å, 1 Ga at 1.94 Å, 2 Rb at 2.93–3.45 Å
O ×4 at 0.5846 0.5338 0.3022; neighbours 1 P at 1.55 Å, 1 Ga at 1.93 Å
O ×4 at 0.5028 0.2768 0.1955; neighbours 1 P at 1.53 Å, 1 Ga at 1.91 Å, 1 Rb at 2.98 Å
O ×4 at 0.7830 0.7669 0.8406; neighbours 1 P at 1.52 Å, 1 Ga at 1.90 Å, 1 Rb at 2.87 Å
O ×4 at 0.7670 0.6650 0.5286; neighbours 1 P at 1.52 Å, 1 Ga at 1.91 Å, 1 Rb at 3.22 Å
Volume 216.4 Å³ per formula unit, formation energy −42.74 eV per formula unit

MgNd3
Space group I4/mmm (No. 139), 8 atoms in the conventional cell
Cell: a = 4.919 Å, c = 10.027 Å
Nd ×2 at 0.5000 0.5000 0.0000; neighbours 4 Mg at 3.48 Å, 12 Nd at 3.51–4.92 Å
Nd ×4 at 0.5000 0.0000 0.7500; neighbours 14 Nd at 3.48–5.01 Å, 4 Mg at 3.51 Å
Mg ×2 at 0.5000 0.5000 0.5000; neighbours 12 Nd at 3.48–3.51 Å
Volume 121.3 Å³ per formula unit, formation energy 0.00 eV per formula unit
Same arrangement of atoms: Pm3Cu, Pr3Hg, Np3P, Pr3Nb

Cs2SnO3
Space group Cmcm (No. 63), 24 atoms in the conventional cell
Cell: a = 11.139 Å, b = 7.716 Å, c = 5.779 Å
Cs ×8 at 0.1617 0.6463 0.2500; neighbours 8 O at 3.01–4.04 Å
Sn ×4 at 0.0000 0.9164 0.7500; neighbours 5 O at 1.94–2.06 Å
O ×8 at 0.3812 0.5000 0.0000; neighbours 2 Sn at 2.06 Å, 4 Cs at 3.06–3.12 Å
O ×4 at 0.0000 0.3346 0.2500; neighbours 1 Sn at 1.94 Å, 8 Cs at 3.01–4.04 Å
Volume 124.2 Å³ per formula unit, formation energy −11.22 eV per formula unit

LiYGa4
Space group P-6m2 (No. 187), 6 atoms in the conventional cell
Cell: a = 4.299 Å, c = 6.848 Å
Li ×1 at 0.6667 0.3333 0.0000; neighbours 12 Ga at 2.81–3.12 Å, 2 Y at 3.42 Å
Y ×1 at 0.6667 0.3333 0.5000; neighbours 12 Ga at 2.91–3.26 Å, 2 Li at 3.42 Å, 6 Y at 4.30 Å
Ga ×2 at 0.0000 0.0000 0.8079; neighbours 4 Ga at 2.55–2.63 Å, 3 Li at 2.81 Å, 3 Y at 3.26 Å
Ga ×2 at 0.3333 0.6667 0.2771; neighbours 3 Ga at 2.55 Å, 3 Y at 2.91 Å, 3 Li at 3.12 Å
Volume 109.6 Å³ per formula unit, formation energy −3.36 eV per formula unit

LuP3O9
Space group R-3 (No. 148), 312 atoms in the conventional cell
Cell: a = 20.907 Å, c = 12.095 Å
Lu ×18 at 0.0317 0.2570 0.2359; neighbours 6 O at 2.13–2.22 Å
Lu ×3 at 0.3333 0.6667 0.1667; neighbours 6 O at 2.18 Å
Lu ×3 at 0.3333 0.6667 0.6667; neighbours 6 O at 2.21 Å
P ×18 at 0.0420 0.4980 0.1672; neighbours 4 O at 1.48–1.59 Å
P ×18 at 0.0822 0.9171 0.6465; neighbours 4 O at 1.48–1.58 Å
P ×18 at 0.9718 0.2463 0.9587; neighbours 4 O at 1.48–1.58 Å
P ×18 at 0.8206 0.3609 0.1612; neighbours 4 O at 1.48–1.58 Å
O ×18 at 0.8056 0.3221 0.0448; neighbours 2 P at 1.58 Å
O ×18 at 0.9388 0.1511 0.2901; neighbours 1 P at 1.48 Å, 1 Lu at 2.19 Å
O ×18 at 0.9775 0.4431 0.8446; neighbours 1 P at 1.48 Å, 1 Lu at 2.20 Å
O ×18 at 0.0017 0.0866 0.8933; neighbours 1 P at 1.48 Å, 1 Lu at 2.21 Å
O ×18 at 0.8936 0.5825 0.2591; neighbours 1 P at 1.48 Å, 1 Lu at 2.19 Å
O ×18 at 0.9783 0.0720 0.3959; neighbours 1 P at 1.48 Å, 1 Lu at 2.18 Å
O ×18 at 0.1236 0.5325 0.2130; neighbours 2 P at 1.58 Å
O ×18 at 0.1133 0.7878 0.0675; neighbours 2 P at 1.58 Å
O ×18 at 0.8646 0.4414 0.1409; neighbours 1 P at 1.48 Å, 1 Lu at 2.19 Å
O ×18 at 0.8793 0.2516 0.7358; neighbours 1 P at 1.48 Å, 1 Lu at 2.22 Å
O ×18 at 0.9878 0.6751 0.0737; neighbours 1 P at 1.48 Å, 1 Lu at 2.13 Å
O ×18 at 0.1275 0.6666 0.7881; neighbours 2 P at 1.58 Å
Volume 190.8 Å³ per formula unit, formation energy −36.97 eV per formula unit
Same arrangement of atoms: YP3O9

CrN2O4
Space group P1 (No. 1), 14 atoms in the conventional cell
Cell: a = 4.836 Å, b = 5.504 Å, c = 8.328 Å, α = 77.82 °, β = 76.98 °, γ = 67.90 °
Cr ×1 at 0.0784 0.9676 0.0395; neighbours 4 O at 1.59–2.01 Å, 1 N at 2.10 Å
Cr ×1 at 0.7599 0.2651 0.3616; neighbours 2 N at 1.54–2.13 Å, 3 O at 1.84–2.01 Å
N ×1 at 0.3692 0.1526 0.4305; neighbours 2 O at 1.24–1.25 Å, 1 Cr at 2.13 Å
N ×1 at 0.0054 0.5581 0.6622; neighbours 1 O at 1.14 Å
N ×1 at 0.4752 0.0574 0.0006; neighbours 2 O at 1.20–1.28 Å, 1 Cr at 2.10 Å
N ×1 at 0.6661 0.5493 0.3991; neighbours 1 Cr at 1.54 Å
O ×1 at 0.6800 0.9090 0.0875; neighbours 1 N at 1.28 Å, 1 Cr at 2.01 Å
O ×1 at 0.2275 0.6843 0.1404; neighbours 1 Cr at 1.59 Å
O ×1 at 0.8566 0.6133 0.7863; neighbours 1 N at 1.14 Å
O ×1 at 0.1268 0.9708 0.8436; neighbours 1 Cr at 1.59 Å
O ×1 at 0.1406 0.0900 0.4591; neighbours 1 N at 1.24 Å, 1 Cr at 2.00 Å
O ×1 at 0.5446 0.0562 0.5357; neighbours 1 N at 1.25 Å, 1 Cr at 2.01 Å
O ×1 at 0.9110 0.2483 0.1391; neighbours 2 Cr at 1.74–1.84 Å
O ×1 at 0.5117 0.2391 0.9006; neighbours 1 N at 1.20 Å
Volume 99.1 Å³ per formula unit, formation energy −2.94 eV per formula unit

Ag3InC6N6
Space group P-31m (No. 162), 16 atoms in the conventional cell
Cell: a = 6.689 Å, c = 8.457 Å
In ×1 at 0.0000 0.0000 0.0000; neighbours 6 C at 2.30 Å
Ag ×3 at 0.5000 0.5000 0.5000; neighbours 2 N at 2.04 Å
C ×6 at 0.2656 0.2656 0.1719; neighbours 1 N at 1.16 Å, 1 In at 2.30 Å
N ×6 at 0.3653 0.3653 0.2841; neighbours 1 C at 1.16 Å, 1 Ag at 2.04 Å
Volume 327.7 Å³ per formula unit, formation energy 8.31 eV per formula unit

## Relaxed crystal structure (±0.7 kcal/mol per atom)

NaAgSO5
Space group P-1 (No. 2), 16 atoms in the conventional cell
Cell: a = 5.246 Å, b = 5.959 Å, c = 8.442 Å, α = 97.46 °, β = 90.26 °, γ = 90.93 °
Na ×2 at 0.4216 0.2921 0.2617; neighbours 5 O at 2.24–2.79 Å
Ag ×2 at 0.1795 0.7540 0.0360; neighbours 1 O at 2.16 Å, 1 S at 2.38 Å
S ×2 at 0.3920 0.2275 0.8688; neighbours 3 O at 1.49–1.54 Å, 1 Ag at 2.38 Å
O ×2 at 0.3205 0.4166 0.7793; neighbours 1 S at 1.49 Å, 1 Na at 2.25 Å
O ×2 at 0.3235 0.0078 0.7724; neighbours 1 S at 1.49 Å, 1 Na at 2.24 Å
O ×2 at 0.2228 0.2475 0.0181; neighbours 1 S at 1.54 Å, 1 Ag at 2.16 Å, 1 Na at 2.28 Å
O ×2 at 0.1333 0.7960 0.4403; neighbours 1 O at 1.21 Å
O ×2 at 0.2468 0.6356 0.4765; neighbours 1 O at 1.21 Å, 2 Na at 2.73–2.79 Å
Volume 130.8 Å³ per formula unit, formation energy -180 kcal/mol